# Relaxed crystal structures (calculated, machine-learned potential, ±0.03 eV per atom)

CuSm2As3O
Space group Pnma (No. 62), 28 atoms in the conventional cell
Cell: a = 34.253 Å, b = 3.928 Å, c = 3.969 Å
Sm ×4 at 0.9664 0.2500 0.7504
Sm ×4 at 0.8244 0.7500 0.3098
Cu ×4 at 0.7499 0.7500 0.8101
As ×4 at 0.8930 0.7500 0.8306
As ×4 at 0.8947 0.2500 0.2480
As ×4 at 0.7049 0.7500 0.3100
O ×4 at 1.0000 0.2500 0.2508
Volume 133.5 Å³ per formula unit, formation energy -11.50 eV per formula unit

---

TlCu2As2O8
Space group P2_1/c (No. 14), 52 atoms in the conventional cell
Cell: a = 6.590 Å, b = 10.542 Å, c = 10.324 Å, β = 96.80 °
Tl ×4 at 0.7442 0.4223 0.9902
Cu ×4 at 0.5382 0.9326 0.8264
Cu ×4 at 0.9373 0.1608 0.8229
As ×4 at 0.8766 0.3957 0.6173
As ×4 at 0.6375 0.6971 0.7809
O ×4 at 0.8856 0.2892 0.4966
O ×4 at 0.8430 0.3231 0.7590
O ×4 at 0.6677 0.4914 0.5815
O ×4 at 0.0874 0.4857 0.6348
O ×4 at 0.8683 0.6318 0.8054
O ×4 at 0.5660 0.7805 0.9124
O ×4 at 0.4500 0.5863 0.7576
O ×4 at 0.6226 0.8314 0.6867
Volume 178.0 Å³ per formula unit, formation energy -14.20 eV per formula unit

---

Tl2CuAsO4
Space group P2_1/c (No. 14), 32 atoms in the conventional cell
Cell: a = 8.529 Å, b = 5.313 Å, c = 11.974 Å, β = 98.25 °
Tl ×4 at 0.1958 0.2261 0.8539
Tl ×4 at 0.4930 0.2456 0.1110
Cu ×4 at 0.9884 0.7081 0.4175
As ×4 at 0.7841 0.2544 0.8689
O ×4 at 0.9201 0.4019 0.8032
O ×4 at 0.7956 0.9356 0.8500
O ×4 at 0.1845 0.6790 0.9912
O ×4 at 0.4014 0.8408 0.6845
Volume 134.2 Å³ per formula unit, formation energy -8.96 eV per formula unit

---

Zn3Cu3As4O16
Space group P2_1/c (No. 14), 52 atoms in the conventional cell
Cell: a = 8.456 Å, b = 5.055 Å, c = 15.407 Å, β = 111.11 °
Zn ×4 at 0.6997 0.5493 0.2168
Zn ×2 at 0.0000 0.5000 0.5000
Cu ×4 at 0.7906 0.4905 0.6226
Cu ×2 at 0.5000 0.0000 0.5000
As ×4 at 0.9614 0.9918 0.3513
As ×4 at 0.5839 0.4919 0.3978
O ×4 at 0.1897 0.4130 0.2540
O ×4 at 0.2474 0.9196 0.0067
O ×4 at 0.6059 0.3991 0.3005
O ×4 at 0.8493 0.3894 0.1541
O ×4 at 0.5021 0.7041 0.8957
O ×4 at 0.9024 0.6766 0.9260
O ×4 at 0.4270 0.2852 0.4085
O ×4 at 0.0207 0.6805 0.6313
Volume 307.2 Å³ per formula unit, formation energy -37.67 eV per formula unit